Crystal structure (computed, ±0.7 kcal/mol per atom)

KCuCl3
Space group P2_1 (No. 4), 20 atoms in the conventional cell
Cell: a = 3.996 Å, b = 12.042 Å, c = 10.005 Å, β = 95.57 °
K ×2 at 0.4349 0.8175 0.2204; neighbours 8 Cl at 3.05–3.30 Å
K ×2 at 0.0619 0.1822 0.2793; neighbours 8 Cl at 3.05–3.32 Å
Cu ×2 at 0.5268 0.4733 0.0973; neighbours 4 Cl at 2.22–2.35 Å
Cu ×2 at 0.0221 0.0267 0.5967; neighbours 4 Cl at 2.22–2.35 Å
Cl ×2 at 0.0849 0.1040 0.8074; neighbours 2 Cu at 2.30–2.35 Å, 2 K at 3.24–3.30 Å
Cl ×2 at 0.1239 0.3468 0.0301; neighbours 1 Cu at 2.27 Å, 3 K at 3.21 Å
Cl ×2 at 0.4865 0.5601 0.9010; neighbours 1 Cu at 2.22 Å, 3 K at 3.05–3.19 Å
Cl ×2 at 0.0182 0.4397 0.5998; neighbours 1 Cu at 2.22 Å, 3 K at 3.05–3.19 Å
Cl ×2 at 0.6197 0.1532 0.5294; neighbours 1 Cu at 2.27 Å, 3 K at 3.20–3.22 Å
Cl ×2 at 0.4119 0.8964 0.6921; neighbours 2 Cu at 2.29–2.35 Å, 2 K at 3.23–3.32 Å
Volume 119.8 Å³ per formula unit, formation energy -157 kcal/mol

* * *

Crystal structures (±5 kJ/mol per atom)

PmTmAl2
Space group Fm-3m (No. 225), 16 atoms in the conventional cell
Cell: a = 7.162 Å
Pm ×4 at 0.0000 0.0000 0.0000; neighbours 8 Al at 3.10 Å, 6 Tm at 3.58 Å
Tm ×4 at 0.0000 0.5000 0.0000; neighbours 8 Al at 3.10 Å, 6 Pm at 3.58 Å
Al ×8 at 0.7500 0.2500 0.7500; neighbours 4 Tm at 3.10 Å, 4 Pm at 3.10 Å
Volume 91.9 Å³ per formula unit, formation energy -175 kJ/mol

---

V6SiSn
Space group Pm-3 (No. 200), 8 atoms in the conventional cell
Cell: a = 4.833 Å
V ×6 at 0.5000 0.0000 0.2361; neighbours 10 V at 2.28–2.96 Å, 2 Si at 2.67 Å, 2 Sn at 2.73 Å
Si ×1 at 0.0000 0.0000 0.0000; neighbours 12 V at 2.67 Å
Sn ×1 at 0.5000 0.5000 0.5000; neighbours 12 V at 2.73 Å
Volume 112.9 Å³ per formula unit, formation energy -217 kJ/mol

---

Sr7HfN6
Space group Pbcn (No. 60), 56 atoms in the conventional cell
Cell: a = 11.886 Å, b = 6.719 Å, c = 13.939 Å
Sr ×8 at 0.0365 0.7286 0.4821; neighbours 4 N at 2.52–2.77 Å
Sr ×8 at 0.2364 0.8374 0.1291; neighbours 5 N at 2.53–2.83 Å
Sr ×8 at 0.2880 0.6069 0.3856; neighbours 5 N at 2.49–3.37 Å
Sr ×4 at 0.0000 0.4529 0.2500; neighbours 4 N at 2.68–2.70 Å
Hf ×4 at 0.0000 0.9498 0.2500; neighbours 4 N at 2.05–2.08 Å
N ×8 at 0.1275 0.7652 0.3003; neighbours 1 Hf at 2.08 Å, 5 Sr at 2.49–2.77 Å
N ×8 at 0.1631 0.5933 0.0054; neighbours 6 Sr at 2.53–2.71 Å
N ×8 at 0.4317 0.6338 0.1478; neighbours 1 Hf at 2.05 Å, 5 Sr at 2.52–3.37 Å
Volume 278.3 Å³ per formula unit, formation energy -1188 kJ/mol

---

Ho2Se3O12
Space group R-3c (No. 167), 102 atoms in the conventional cell
Cell: a = 9.536 Å, c = 24.418 Å
Ho ×12 at 0.6667 0.3333 0.9768; neighbours 6 O at 2.22 Å
Se ×18 at 0.2859 0.0000 0.7500; neighbours 4 O at 1.62 Å
O ×36 at 0.3044 0.8413 0.7580; neighbours 1 Se at 1.62 Å, 1 Ho at 2.22 Å
O ×36 at 0.2030 0.0286 0.8037; neighbours 1 Se at 1.62 Å, 1 Ho at 2.23 Å
Volume 320.5 Å³ per formula unit, formation energy -2988 kJ/mol